## Crystal structure (computed, machine-learned potential, ±0.03 eV per atom)

### FeZr6Cl14
Space group Cmce (No. 64), 84 atoms in the conventional cell
Cell: a = 14.262 Å, b = 12.732 Å, c = 11.720 Å
Zr ×16; neighbours 5 Cl at 2.52–2.62 Å
Zr ×8; neighbours 5 Cl at 2.54–2.81 Å
Fe ×4
Cl ×16; neighbours 2 Zr at 2.54 Å
Cl ×8; neighbours 2 Zr at 2.62 Å
Cl ×8; neighbours 2 Zr at 2.52 Å
Cl ×8; neighbours 3 Zr at 2.62–2.81 Å
Cl ×16; neighbours 2 Zr at 2.54 Å
Volume 532.0 Å³ per formula unit, formation energy −40.01 eV per formula unit